Relaxed crystal structure (computed, machine-learned potential, ±3 kJ/mol per atom)

CaCoF5
Space group P2_1/c (No. 14), 28 atoms in the conventional cell
Cell: a = 5.450 Å, b = 9.980 Å, c = 7.525 Å, β = 109.89 °
Ca ×4 at 0.5321 0.0211 0.2568
Co ×4 at 0.1077 0.7537 0.4003
F ×4 at 0.3973 0.8792 0.4443
F ×4 at 0.3553 0.6146 0.4968
F ×4 at 0.1099 0.3952 0.1922
F ×4 at 0.1719 0.1391 0.1373
F ×4 at 0.1510 0.6996 0.1620
Volume 96.2 Å³ per formula unit, formation energy -2020 kJ/mol

---

Relaxed crystal structure (±0.7 kcal/mol per atom)

### Na5Ca2Ce3Ti8Nb2O30
Space group P1 (No. 1), 50 atoms in the conventional cell
Cell: a = 3.853 Å, b = 3.892 Å, c = 38.824 Å, α = 90.05 °, β = 90.00 °, γ = 90.06 °
Na ×1 at 0.0029 0.0363 0.9953; neighbours 11 O at 2.58–2.91 Å
Na ×1 at 0.0003 0.0294 0.7958; neighbours 11 O at 2.61–2.97 Å
Na ×1 at 0.9953 0.0354 0.5966; neighbours 11 O at 2.61–2.98 Å
Na ×1 at 0.9836 0.0462 0.3965; neighbours 11 O at 2.57–3.03 Å
Na ×1 at 0.0015 0.0260 0.0976; neighbours 11 O at 2.48–2.92 Å
Ca ×1 at 0.9876 0.0515 0.3052; neighbours 12 O at 2.43–3.08 Å
Ca ×1 at 0.9973 0.0360 0.2071; neighbours 12 O at 2.41–3.15 Å
Ce ×1 at 0.0022 0.0109 0.8977; neighbours 12 O at 2.53–2.84 Å
Ce ×1 at 0.0002 0.0161 0.6985; neighbours 12 O at 2.53–2.84 Å
Ce ×1 at 0.9966 0.0223 0.4991; neighbours 12 O at 2.53–2.84 Å
Ti ×1 at 0.5020 0.5043 0.8462; neighbours 6 O at 1.81–2.07 Å
Ti ×1 at 0.5024 0.5116 0.9488; neighbours 6 O at 1.84–2.05 Å
Ti ×1 at 0.5002 0.5099 0.6469; neighbours 6 O at 1.81–2.07 Å
Ti ×1 at 0.5002 0.5164 0.7495; neighbours 6 O at 1.85–2.05 Å
Ti ×1 at 0.4960 0.5226 0.5503; neighbours 6 O at 1.85–2.05 Å
Ti ×1 at 0.4832 0.5396 0.3514; neighbours 6 O at 1.81–2.09 Å
Ti ×1 at 0.4969 0.5165 0.4477; neighbours 6 O at 1.80–2.07 Å
Ti ×1 at 0.4965 0.5186 0.2531; neighbours 6 O at 1.83–2.07 Å
Nb ×1 at 0.5008 0.4946 0.1506; neighbours 6 O at 1.85–2.05 Å
Nb ×1 at 0.5025 0.5083 0.0480; neighbours 6 O at 1.84–2.07 Å
O ×1 at 0.5022 0.9845 0.9457; neighbours 2 Ti at 1.84–2.05 Å, 2 Ce at 2.68 Å, 2 Na at 2.73 Å
O ×1 at 0.5023 0.9896 0.8537; neighbours 2 Ti at 1.91–2.02 Å, 2 Ce at 2.58 Å, 2 Na at 2.96 Å
O ×1 at 0.4997 0.0020 0.4553; neighbours 2 Ti at 1.91–2.02 Å, 2 Ce at 2.56–2.58 Å, 2 Na at 2.95–3.03 Å
O ×1 at 0.5016 0.9803 0.0509; neighbours 2 Nb at 1.84–2.06 Å, 4 Na at 2.65–2.91 Å
O ×1 at 0.5021 0.4760 0.9989; neighbours 1 Nb at 1.91 Å, 1 Ti at 1.95 Å, 4 Na at 2.58–2.91 Å
O ×1 at 0.5023 0.4770 0.8995; neighbours 2 Ti at 1.92–2.07 Å, 4 Ce at 2.65–2.84 Å
O ×1 at 0.0022 0.4801 0.9458; neighbours 2 Ti at 1.93 Å, 2 Na at 2.58–2.89 Å, 2 Ce at 2.61–2.79 Å
O ×1 at 0.5022 0.4865 0.7997; neighbours 2 Ti at 1.81–1.95 Å, 4 Na at 2.62–2.87 Å
O ×1 at 0.0022 0.4905 0.8539; neighbours 2 Ti at 1.95 Å, 2 Ce at 2.53–2.65 Å, 1 Na at 2.88 Å
O ×1 at 0.5020 0.4839 0.7003; neighbours 2 Ti at 1.92–2.07 Å, 4 Ce at 2.65–2.84 Å
O ×1 at 0.0016 0.4867 0.7466; neighbours 2 Ti at 1.93 Å, 2 Na at 2.61–2.85 Å, 2 Ce at 2.62–2.78 Å
O ×1 at 0.5016 0.4926 0.6005; neighbours 2 Ti at 1.81–1.95 Å, 4 Na at 2.61–2.88 Å
O ×1 at 0.0012 0.4966 0.6546; neighbours 2 Ti at 1.95 Å, 2 Ce at 2.53–2.64 Å, 1 Na at 2.88 Å
O ×1 at 0.0004 0.4925 0.5473; neighbours 2 Ti at 1.92–1.95 Å, 2 Na at 2.61–2.85 Å, 2 Ce at 2.62–2.79 Å
O ×1 at 0.9996 0.5026 0.4554; neighbours 2 Ti at 1.94–1.96 Å, 2 Ce at 2.53–2.64 Å, 1 Na at 2.90 Å
O ×1 at 0.5015 0.4902 0.5010; neighbours 2 Ti at 1.91–2.07 Å, 4 Ce at 2.64–2.84 Å
O ×1 at 0.5014 0.4993 0.4012; neighbours 2 Ti at 1.80–1.94 Å, 4 Na at 2.57–2.92 Å
O ×1 at 1.0000 0.5045 0.3484; neighbours 2 Ti at 1.87–2.00 Å, 2 Ca at 2.43–2.71 Å, 2 Na at 2.59–2.82 Å
O ×1 at 0.0017 0.4805 0.2504; neighbours 2 Ti at 1.91–1.95 Å, 4 Ca at 2.41–3.08 Å
O ×1 at 0.5037 0.4814 0.3007; neighbours 2 Ti at 1.85–1.99 Å, 4 Ca at 2.51–2.99 Å
O ×1 at 0.0021 0.4301 0.1534; neighbours 2 Nb at 1.94 Å, 2 Ca at 2.59–3.15 Å, 1 Na at 2.67 Å
O ×1 at 0.5028 0.4655 0.2017; neighbours 1 Nb at 1.99 Å, 1 Ti at 2.01 Å, 4 Ca at 2.54–2.96 Å
O ×1 at 0.5022 0.4723 0.1012; neighbours 2 Nb at 1.92–2.07 Å, 4 Na at 2.60–2.90 Å
O ×1 at 0.0020 0.4590 0.0509; neighbours 2 Nb at 1.94 Å, 3 Na at 2.48–2.86 Å
O ×1 at 0.5017 0.9910 0.7465; neighbours 2 Ti at 1.85–2.05 Å, 2 Ce at 2.68 Å, 2 Na at 2.72 Å
O ×1 at 0.5013 0.9958 0.6545; neighbours 2 Ti at 1.91–2.02 Å, 2 Ce at 2.57 Å, 2 Na at 2.95–2.98 Å
O ×1 at 0.5009 0.9970 0.5473; neighbours 2 Ti at 1.85–2.05 Å, 2 Ce at 2.67–2.70 Å, 2 Na at 2.70–2.74 Å
O ×1 at 0.5001 0.0034 0.3484; neighbours 2 Ti at 1.81–2.09 Å, 2 Ca at 2.52–2.60 Å, 2 Na at 2.64–2.73 Å
O ×1 at 0.5034 0.9879 0.2504; neighbours 2 Ti at 1.83–2.07 Å, 4 Ca at 2.55–2.92 Å
O ×1 at 0.5035 0.9683 0.1538; neighbours 2 Nb at 1.85–2.05 Å, 2 Ca at 2.82–2.85 Å, 2 Na at 2.91 Å
Volume 582.2 Å³ per formula unit, formation energy −3698 kcal/mol